# Relaxed crystal structure (computed, machine-learned potential, ±3 kJ/mol per atom)

Sr3CdIrO6
Space group C2/c (No. 15), 44 atoms in the conventional cell
Cell: a = 9.467 Å, b = 9.581 Å, c = 6.794 Å, β = 90.86 °
Sr ×4 at 0.0000 0.6125 0.2500; neighbours 8 O at 2.52–2.73 Å
Sr ×8 at 0.6818 0.5691 0.8870; neighbours 8 O at 2.52–2.74 Å
Cd ×4 at 0.0000 0.7523 0.7500; neighbours 6 O at 2.30–2.34 Å
Ir ×4 at 0.7500 0.7500 0.5000; neighbours 6 O at 2.02–2.05 Å
O ×8 at 0.6327 0.0833 0.9176; neighbours 1 Ir at 2.02 Å, 1 Cd at 2.34 Å, 4 Sr at 2.52–2.74 Å
O ×8 at 0.0671 0.8508 0.0521; neighbours 1 Ir at 2.02 Å, 1 Cd at 2.34 Å, 4 Sr at 2.52–2.73 Å
O ×8 at 0.7323 0.3181 0.7149; neighbours 1 Ir at 2.05 Å, 1 Cd at 2.30 Å, 4 Sr at 2.52–2.72 Å
Volume 154.0 Å³ per formula unit, formation energy -2406 kJ/mol